## Crystal structures (computed, from a machine-learned potential, ±5 kJ/mol per atom)

MgBr2O6
Space group C2/m (No. 12), 18 atoms in the conventional cell
Cell: a = 8.031 Å, b = 5.431 Å, c = 6.475 Å, β = 112.01 °
Mg ×2 at 0.5000 0.5000 0.5000
Br ×4 at 0.2679 0.0000 0.2191
O ×4 at 0.2362 0.0000 0.4544
O ×8 at 0.6015 0.2408 0.7613
Volume 130.9 Å³ per formula unit, formation energy -519 kJ/mol

K2PdSe10
Space group I-42d (No. 122), 104 atoms in the conventional cell
Cell: a = 15.778 Å, c = 12.267 Å
K ×16 at 0.9162 0.6091 0.9971
Pd ×4 at 0.0000 0.0000 0.5000
Pd ×4 at 0.0000 0.0000 0.0000
Se ×16 at 0.6911 0.1450 0.6869
Se ×16 at 0.0098 0.1548 0.0041
Se ×16 at 0.1814 0.7385 0.3370
Se ×16 at 0.0356 0.2553 0.7207
Se ×16 at 0.0661 0.6397 0.7586
Volume 381.7 Å³ per formula unit, formation energy -545 kJ/mol

MgSn2
Space group Fddd (No. 70), 24 atoms in the conventional cell, origin choice 2
Cell: a = 5.803 Å, b = 9.422 Å, c = 10.664 Å
Mg ×8 at 0.1250 0.6250 0.6250
Sn ×16 at 0.3750 0.7074 0.8750
Volume 72.9 Å³ per formula unit, formation energy -15 kJ/mol

SrCo2As2O8
Space group P-1 (No. 2), 26 atoms in the conventional cell
Cell: a = 5.804 Å, b = 6.915 Å, c = 9.095 Å, α = 106.08 °, β = 108.37 °, γ = 97.29 °
Sr ×2 at 0.8212 0.7581 0.5129
Co ×2 at 0.9186 0.2097 0.0856
Co ×2 at 0.6589 0.7661 0.0887
As ×2 at 0.4758 0.8320 0.7287
As ×2 at 0.1893 0.6900 0.2582
O ×2 at 0.9815 0.6954 0.0814
O ×2 at 0.6539 0.3951 0.0991
O ×2 at 0.2677 0.0840 0.0864
O ×2 at 0.7700 0.0734 0.2242
O ×2 at 0.1601 0.4609 0.2919
O ×2 at 0.4776 0.7756 0.2629
O ×2 at 0.3592 0.5803 0.7372
O ×2 at 0.1335 0.8604 0.4073
Volume 161.8 Å³ per formula unit, formation energy -2006 kJ/mol

Ba2AlTi3O8
Space group C2/m (No. 12), 28 atoms in the conventional cell
Cell: a = 5.793 Å, b = 5.527 Å, c = 11.285 Å, β = 96.50 °
Ba ×4 at 0.4646 0.0000 0.3285
Ti ×4 at 0.9235 0.0000 0.1464
Ti ×2 at 0.5000 0.5000 0.5000
Al ×2 at 0.5000 0.0000 0.0000
O ×8 at 0.6413 0.7718 0.1029
O ×4 at 0.2500 0.7500 0.5000
O ×4 at 0.9573 0.0000 0.3089
Volume 179.5 Å³ per formula unit, formation energy -4134 kJ/mol

LiMn2B2O6
Space group P1 (No. 1), 55 atoms in the conventional cell
Cell: a = 5.197 Å, b = 5.683 Å, c = 21.460 Å, α = 89.97 °, β = 89.61 °, γ = 66.20 °
Li ×1 at 0.9695 0.8424 0.8114
Li ×1 at 0.2271 0.7373 0.5893
Li ×1 at 0.7629 0.2592 0.4140
Li ×1 at 0.0251 0.1574 0.1898
Li ×1 at 0.4320 0.3432 0.9876
Mn ×1 at 0.4612 0.8715 0.8857
Mn ×1 at 0.7308 0.7197 0.5180
Mn ×1 at 0.1247 0.9307 0.3276
Mn ×1 at 0.6678 0.4875 0.2789
Mn ×1 at 0.0768 0.6816 0.0739
Mn ×1 at 0.9147 0.3451 0.9208
Mn ×1 at 0.3337 0.5132 0.7257
Mn ×1 at 0.8802 0.0698 0.6774
Mn ×1 at 0.2793 0.2471 0.4835
Mn ×1 at 0.5354 0.1396 0.1185
B ×1 at 0.4171 0.9930 0.7511
B ×1 at 0.7795 0.5953 0.6522
B ×1 at 0.1819 0.7861 0.4569
B ×1 at 0.6268 0.6050 0.1422
B ×1 at 0.0212 0.8089 0.9394
B ×1 at 0.9922 0.1956 0.0529
B ×1 at 0.3733 0.4007 0.8567
B ×1 at 0.8302 0.1850 0.5436
B ×1 at 0.2093 0.4086 0.3518
B ×1 at 0.5744 0.0168 0.2518
O ×1 at 0.9919 0.8869 0.4101
O ×1 at 0.5891 0.9346 0.8003
O ×1 at 0.4951 0.8868 0.2978
O ×1 at 0.0079 0.6603 0.6595
O ×1 at 0.4085 0.8475 0.4625
O ×1 at 0.7950 0.7451 0.9340
O ×1 at 0.2199 0.8842 0.7415
O ×1 at 0.6485 0.7869 0.1006
O ×1 at 0.0653 0.9494 0.8891
O ×1 at 0.6116 0.6600 0.6013
O ×1 at 0.7957 0.5222 0.1915
O ×1 at 0.2126 0.7136 0.9844
O ×1 at 0.7109 0.4648 0.7000
O ×1 at 0.1263 0.6520 0.5064
O ×1 at 0.5565 0.5153 0.8676
O ×1 at 0.4387 0.4988 0.1254
O ×1 at 0.8332 0.3623 0.4975
O ×1 at 0.2264 0.5806 0.3071
O ×1 at 0.8123 0.2478 0.0046
O ×1 at 0.1928 0.4693 0.8079
O ×1 at 0.3876 0.3443 0.3998
O ×1 at 0.9435 0.0727 0.1054
O ×1 at 0.3579 0.2331 0.9034
O ×1 at 0.8062 0.0742 0.2609
O ×1 at 0.2172 0.2662 0.0541
O ×1 at 0.6419 0.0738 0.5332
O ×1 at 0.0086 0.3027 0.3437
O ×1 at 0.4381 0.1617 0.7058
O ×1 at 0.4086 0.0958 0.2004
O ×1 at 0.0184 0.1115 0.5895
Volume 116.0 Å³ per formula unit, formation energy -2516 kJ/mol

Sc4Hf3O12
Space group P-1 (No. 2), 38 atoms in the conventional cell
Cell: a = 6.133 Å, b = 6.145 Å, c = 12.184 Å, α = 99.36 °, β = 99.43 °, γ = 99.72 °
Hf ×2 at 0.1400 0.6114 0.4055
Hf ×2 at 0.6845 0.8586 0.9439
Hf ×2 at 0.9947 0.9960 0.2512
Sc ×2 at 0.1367 0.6052 0.9055
Sc ×2 at 0.3925 0.6875 0.6797
Sc ×2 at 0.3945 0.6790 0.1813
Sc ×2 at 0.6794 0.8588 0.4456
O ×2 at 0.0938 0.9400 0.4115
O ×2 at 0.0882 0.9437 0.9119
O ×2 at 0.0561 0.6824 0.7015
O ×2 at 0.0619 0.6743 0.2123
O ×2 at 0.4150 0.8186 0.5374
O ×2 at 0.4256 0.8239 0.0397
O ×2 at 0.1782 0.4172 0.0371
O ×2 at 0.1758 0.4193 0.5366
O ×2 at 0.6762 0.9036 0.2781
O ×2 at 0.6822 0.9086 0.7813
O ×2 at 0.4195 0.5712 0.3403
O ×2 at 0.4228 0.5853 0.8412
Volume 219.0 Å³ per formula unit, formation energy -7183 kJ/mol

CaMoO2
Space group I-4m2 (No. 119), 32 atoms in the conventional cell
Cell: a = 6.005 Å, c = 11.672 Å
Ca ×8 at 0.5000 0.2451 0.3785
Mo ×8 at 0.0000 0.7166 0.3359
O ×8 at 0.2188 0.5000 0.4234
O ×8 at 0.0000 0.2145 0.6745
Volume 52.6 Å³ per formula unit, formation energy -805 kJ/mol
Same arrangement of atoms: CdMoO2, CeMoO2, EuMoO2, SrReO2